# Relaxed crystal structure (computed, ±0.7 kcal/mol per atom)

### CrTiSbO6
Space group P4_2nm (No. 102), 18 atoms in the conventional cell
Cell: a = 4.583 Å, c = 9.025 Å
Ti ×2; neighbours 6 O at 1.92–1.98 Å
Cr ×2; neighbours 6 O at 1.98 Å
Sb ×2; neighbours 6 O at 1.97 Å
O ×4; neighbours 1 Sb at 1.97 Å, 1 Ti at 1.98 Å, 1 Cr at 1.98 Å
O ×4; neighbours 1 Sb at 1.97 Å, 1 Ti at 1.97 Å, 1 Cr at 1.98 Å
O ×4; neighbours 1 Ti at 1.92 Å, 1 Sb at 1.98 Å, 1 Cr at 1.98 Å
Volume 94.8 Å³ per formula unit, formation energy −501 kcal/mol